Relaxed crystal structures (computed, from a machine-learned potential, ±3 kJ/mol per atom)

Na14In3Nb5Si12O48
Space group P1 (No. 1), 246 atoms in the conventional cell
Cell: a = 9.011 Å, b = 15.624 Å, c = 21.819 Å, α = 90.43 °, β = 90.10 °, γ = 90.01 °
Na: neighbours 6 to 8 O at 2.26–3.05 Å
Nb: neighbours 6 O at 1.90–2.07 Å
In: neighbours 6 O at 2.04–2.24 Å
Si: neighbours 4 O at 1.57–1.69 Å
O: neighbours 1 Si at 1.57–1.69 Å, 0 to 1 Nb at 1.90–2.07 Å, 1 to 3 Na at 2.26–3.05 Å, 0 to 1 In at 2.04–2.24 Å
Volume 1023.9 Å³ per formula unit, formation energy -21659 kJ/mol

---

NaInO3
Space group P1 (No. 1), 5 atoms in the conventional cell
Cell: a = 4.003 Å, b = 4.117 Å, c = 4.356 Å, α = 85.59 °, β = 79.03 °, γ = 81.83 °
Na ×1 at 0.9473 0.9935 0.9275
In ×1 at 0.5021 0.4991 0.4930
O ×1 at 0.9692 0.5279 0.6433
O ×1 at 0.4540 0.4936 0.0108
O ×1 at 0.6273 0.9860 0.4253
Volume 69.7 Å³ per formula unit, formation energy -444 kJ/mol

---

Na3InP2O8
Space group P2_1/c (No. 14), 56 atoms in the conventional cell
Cell: a = 5.111 Å, b = 18.147 Å, c = 8.556 Å, β = 124.53 °
Na ×4 at 0.6021 0.3071 0.8026
Na ×4 at 0.3069 0.1258 0.5173
Na ×4 at 0.9473 0.4507 0.2062
In ×4 at 0.7967 0.3721 0.5133
P ×4 at 0.4856 0.4637 0.7151
P ×4 at 0.0841 0.2862 0.2821
O ×4 at 0.4793 0.5616 0.1065
O ×4 at 0.8210 0.5673 0.4603
O ×4 at 0.5096 0.4507 0.2892
O ×4 at 0.2255 0.5640 0.2841
O ×4 at 0.4173 0.1971 0.9615
O ×4 at 0.8246 0.1947 0.8165
O ×4 at 0.0815 0.2016 0.2516
O ×4 at 0.0188 0.3287 0.1125
Volume 163.4 Å³ per formula unit, formation energy -3363 kJ/mol

---

Na3In2P3O12
Space group Cc (No. 9), 240 atoms in the conventional cell
Cell: a = 15.542 Å, b = 8.961 Å, c = 21.934 Å, β = 90.15 °
Na ×4 at 0.9959 0.9916 0.4999
Na ×4 at 0.8460 0.5453 0.8340
Na ×4 at 0.6653 0.9992 0.1670
Na ×4 at 0.6816 0.6759 0.2536
Na ×4 at 0.5004 0.1385 0.2492
Na ×4 at 0.8308 0.1361 0.5867
Na ×4 at 0.6544 0.6785 0.5837
Na ×4 at 0.8470 0.1895 0.9079
Na ×4 at 0.6663 0.6458 0.9213
In ×4 at 0.9984 0.0111 0.3512
In ×4 at 0.9983 0.9981 0.6483
In ×4 at 0.8361 0.5012 0.6837
In ×4 at 0.8372 0.4961 0.9824
In ×4 at 0.6630 0.0024 0.0179
In ×4 at 0.6663 1.0000 0.3160
P ×4 at 0.8480 0.8500 0.2497
P ×4 at 0.5006 0.7982 0.2532
P ×4 at 0.6506 0.3495 0.2471
P ×4 at 0.6827 0.3484 0.5840
P ×4 at 0.8342 0.7983 0.5764
P ×4 at 0.9846 0.3505 0.5878
P ×4 at 0.5165 0.8530 0.9098
P ×4 at 0.6663 0.3070 0.9173
P ×4 at 0.8155 0.8551 0.9243
O ×4 at 0.8996 0.8945 0.3063
O ×4 at 0.9930 0.2222 0.3150
O ×4 at 0.6029 0.4178 0.3016
O ×4 at 0.6006 0.6218 0.6877
O ×4 at 0.5115 0.3152 0.7025
O ×4 at 0.8903 0.0976 0.6907
O ×4 at 0.7362 0.3773 0.6420
O ×4 at 0.8261 0.6753 0.6236
O ×4 at 0.9480 0.3956 0.6497
O ×4 at 0.9283 0.5934 0.0365
O ×4 at 0.8404 0.2718 0.0128
O ×4 at 0.7286 0.5897 0.0274
O ×4 at 0.5792 0.8917 0.9608
O ×4 at 0.6633 0.2135 0.9754
O ×4 at 0.7784 0.9051 0.9857
O ×4 at 0.7521 0.1054 0.3734
O ×4 at 0.6723 0.7897 0.3600
O ×4 at 0.5525 0.0982 0.3481
O ×4 at 0.9010 0.0622 0.4176
O ×4 at 0.5888 0.5871 0.4178
O ×4 at 0.5076 0.3186 0.4118
O ×4 at 0.5960 0.4296 0.5850
O ×4 at 0.9116 0.9017 0.5844
O ×4 at 0.9872 0.1783 0.5826
O ×4 at 0.7391 0.5749 0.7465
O ×4 at 0.9221 0.6004 0.7465
O ×4 at 0.8428 0.3222 0.7515
O ×4 at 0.9268 0.4216 0.9153
O ×4 at 0.7479 0.4062 0.9158
O ×4 at 0.8250 0.6852 0.9221
O ×4 at 0.5773 0.0918 0.0841
O ×4 at 0.7518 0.1063 0.0828
O ×4 at 0.6726 0.8213 0.0818
O ×4 at 0.7560 0.9112 0.2513
O ×4 at 0.5822 0.8962 0.2501
O ×4 at 0.6578 0.1797 0.2514
Volume 254.6 Å³ per formula unit, formation energy -4724 kJ/mol

---

Na3In2P3O12
Space group C2/c (No. 15), 80 atoms in the conventional cell
Cell: a = 12.373 Å, b = 12.712 Å, c = 6.570 Å, β = 114.06 °
Na ×4 at 0.0000 0.7240 0.2500
Na ×4 at 0.0000 0.0161 0.2500
Na ×4 at 0.0000 0.5000 0.0000
In ×8 at 0.2730 0.3438 0.3450
P ×8 at 0.7388 0.6021 0.1340
P ×4 at 0.0000 0.2743 0.2500
O ×8 at 0.9102 0.3488 0.2818
O ×8 at 0.9494 0.2032 0.0435
O ×8 at 0.3288 0.3365 0.0835
O ×8 at 0.3350 0.4985 0.8780
O ×8 at 0.1360 0.5768 0.3309
O ×8 at 0.2629 0.6713 0.1714
Volume 235.9 Å³ per formula unit, formation energy -4773 kJ/mol

---

Na7In4P9O32
Space group P-42_1c (No. 114), 104 atoms in the conventional cell
Cell: a = 14.154 Å, c = 6.599 Å
Na ×8 at 0.5912 0.7545 0.6316
Na ×4 at 0.0000 0.5000 0.1383
Na ×2 at 0.0000 0.0000 0.0000
In ×8 at 0.8808 0.8023 0.6139
P ×8 at 0.7503 0.6022 0.6289
P ×8 at 0.8051 0.4363 0.8817
P ×2 at 0.0000 0.0000 0.5000
O ×8 at 0.8420 0.6554 0.6119
O ×8 at 0.6957 0.5911 0.4328
O ×8 at 0.6849 0.6378 0.7937
O ×8 at 0.7770 0.4945 0.6800
O ×8 at 0.7626 0.3390 0.8411
O ×8 at 0.7586 0.4836 0.0614
O ×8 at 0.4382 0.4400 0.1426
O ×8 at 0.9304 0.4103 0.3901
Volume 661.0 Å³ per formula unit, formation energy -12473 kJ/mol

---

Na3In2P3O12
Space group Cc (No. 9), 80 atoms in the conventional cell
Cell: a = 15.503 Å, b = 8.944 Å, c = 8.919 Å, β = 124.92 °
Na ×4 at 0.7525 0.2224 0.5048
Na ×4 at 0.9931 0.3902 0.7463
Na ×4 at 0.6831 0.5682 0.6040
In ×4 at 0.8985 0.2433 0.3506
In ×4 at 0.6002 0.7482 0.1428
P ×4 at 0.5069 0.5509 0.7423
P ×4 at 0.6424 0.1046 0.0529
P ×4 at 0.8489 0.6027 0.4426
O ×4 at 0.8394 0.4306 0.4246
O ×4 at 0.6511 0.9339 0.0568
O ×4 at 0.5721 0.4729 0.6858
O ×4 at 0.9616 0.9362 0.8037
O ×4 at 0.7379 0.1772 0.2232
O ×4 at 0.7573 0.6710 0.2636
O ×4 at 0.6301 0.1596 0.8801
O ×4 at 0.8464 0.6379 0.6083
O ×4 at 0.5455 0.1526 0.0474
O ×4 at 0.9501 0.6562 0.4680
O ×4 at 0.9186 0.1479 0.5889
O ×4 at 0.5845 0.6544 0.9032
Volume 253.5 Å³ per formula unit, formation energy -4729 kJ/mol

---

Na3In4P3S3O24
Space group P1 (No. 1), 111 atoms in the conventional cell
Cell: a = 8.766 Å, b = 8.770 Å, c = 22.314 Å, α = 90.15 °, β = 90.09 °, γ = 119.98 °
Na: neighbours 6 to 8 O at 2.28–3.00 Å
In: neighbours 6 O at 2.02–2.30 Å
P: neighbours 4 O at 1.51–1.55 Å
S: neighbours 4 O at 1.45–1.48 Å
O: neighbours 0 to 1 P at 1.51–1.55 Å, 1 In at 2.02–2.30 Å, 0 to 2 Na at 2.28–3.00 Å, 0 to 1 S at 1.45–1.48 Å
Volume 495.3 Å³ per formula unit, formation energy -7539 kJ/mol